Crystal structure (calculated, machine-learned potential, ±3 kJ/mol per atom)

### Li2O
Space group P1 (No. 1), 102 atoms in the conventional cell
Cell: a = 9.606 Å, b = 9.640 Å, c = 9.678 Å, α = 92.15 °, β = 93.48 °, γ = 92.97 °
Li: neighbours 2 to 4 O at 1.74–2.46 Å
O: neighbours 6 to 9 Li at 1.74–2.46 Å
Volume 26.3 Å³ per formula unit, formation energy −559 kJ/mol